# Mixtures of solids and their lowest-energy products at 0 K (calculated)

As2S3 + 2 Ce = 2 As + Ce2S3
Formation energies (eV): As2S3 -0.91; Ce 0.00; As 0.00; Ce2S3 -12.32.
ΔE = 2×(0.00) + 1×(-12.32) − 1×(-0.91) − 2×(0.00) = -11.41 ± 0.2 eV

SrO + Eu = Sr + EuO
Formation energies (eV): SrO -6.15; Eu 0.00; Sr 0.00; EuO -6.18.
ΔE = 1×(0.00) + 1×(-6.18) − 1×(-6.15) − 1×(0.00) = -0.03 ± 0.06 eV

PbO2 + Th = Pb + ThO2
Formation energies (eV): PbO2 -2.81; Th 0.00; Pb 0.00; ThO2 -12.79.
ΔE = 1×(0.00) + 1×(-12.79) − 1×(-2.81) − 1×(0.00) = -9.98 ± 0.08 eV

CsCl + 2 GdCl3 = CsGd2Cl7
Formation energies (eV): CsCl -4.601; GdCl3 -10.527; CsGd2Cl7 -26.141.
ΔE = 1×(-26.141) − 1×(-4.601) − 2×(-10.527) ≈ -0.49 ± 0.07 eV

RhCl3 + 3 Na = Rh + 3 NaCl
Formation energies (eV): RhCl3 -3.205; Na 0.000; Rh 0.000; NaCl -4.278.
ΔE = 1×(0.000) + 3×(-4.278) − 1×(-3.205) − 3×(0.000) ≈ -9.63 ± 0.14 eV

SiBr4 + SnBr2: no products of lower energy found

Ta3N5 + 5 Pm -> 3 Ta + 5 PmN   -187 ± 30 kcal/mol
PaBr5 + WBr6: no products of lower energy found

2 SnCl2 + Pa ⟶ 2 Sn + PaCl4   -96 ± 3 kcal/mol
2 MoCl6 + 6 Hg ⟶ 3 Hg2Cl2 + 2 MoCl3   -137 ± 9 kcal/mol
MoSe2 + ReSe2: no products of lower energy found
Yb2O3 + Mn: no products of lower energy found
In2O3 + PbO: no products of lower energy found
Cr2Te3 + 2 Tb ⟶ 2 Cr + Tb2Te3   -147 ± 6 kcal/mol
YI3 + CrI3: no products of lower energy found
3 XeF2 + W ⟶ 3 Xe + WF6   -320 ± 5 kcal/mol
4 AsF5 + 5 Hf ⟶ 4 As + 5 HfF4   -1100 ± 13 kcal/mol
PmCl3 + EuCl2: no products of lower energy found